Relaxed crystal structures (computed, from a machine-learned potential, ±0.03 eV/atom)

Sr7Bi23O40
Space group P1 (No. 1), 70 atoms in the conventional cell
Cell: a = 7.019 Å, b = 13.531 Å, c = 13.588 Å, α = 91.30 °, β = 94.09 °, γ = 94.18 °
Sr: neighbours 7 to 8 O at 2.44–3.17 Å
Bi: neighbours 3 to 7 O at 2.01–2.92 Å
O: neighbours 1 to 4 Bi at 2.01–2.92 Å, 0 to 3 Sr at 2.44–3.17 Å
Volume 1283.2 Å³ per formula unit, formation energy -1.546 eV/atom

MgMo2WTe2S4
Space group P3m1 (No. 156), 10 atoms in the conventional cell
Cell: a = 3.263 Å, c = 21.999 Å
Mg ×1 at 0.6667 0.3333 0.8266; neighbours 1 S at 2.75 Å, 1 Te at 3.11 Å
Te ×1 at 0.6667 0.3333 0.9681; neighbours 3 Mo at 2.67 Å, 1 Mg at 3.11 Å, 6 Te at 3.26 Å
Te ×1 at 0.6667 0.3333 0.1411; neighbours 3 Mo at 2.68 Å, 6 Te at 3.26 Å
Mo ×1 at 0.3333 0.6667 0.0544; neighbours 6 Te at 2.67 Å, 6 Mo at 3.26 Å
Mo ×1 at 0.6667 0.3333 0.3563; neighbours 6 S at 2.42 Å
W ×1 at 0.3333 0.6667 0.6319; neighbours 6 S at 2.42 Å
S ×1 at 0.3333 0.6667 0.4256; neighbours 3 Mo at 2.42 Å
S ×1 at 0.6667 0.3333 0.5625; neighbours 3 W at 2.42 Å
S ×1 at 0.6667 0.3333 0.7016; neighbours 3 W at 2.43 Å, 1 Mg at 2.75 Å
S ×1 at 0.3333 0.6667 0.2869; neighbours 3 Mo at 2.42 Å
Volume 202.8 Å³ per formula unit, formation energy -0.575 eV/atom

Na4B3Cl
Space group I4/mmm (No. 139), 16 atoms in the conventional cell
Cell: a = 5.498 Å, c = 10.939 Å
Na ×4 at 0.5000 0.0000 0.0000; neighbours 4 B at 2.73 Å, 2 Cl at 2.75 Å
Na ×4 at 0.5000 0.5000 0.7426; neighbours 1 Cl at 2.65 Å, 5 B at 2.75–2.82 Å
B ×4 at 0.0000 0.5000 0.7500; neighbours 6 Na at 2.73–2.75 Å
B ×2 at 0.0000 0.0000 0.5000; neighbours 6 Na at 2.75–2.82 Å
Cl ×2 at 0.5000 0.5000 0.5000; neighbours 6 Na at 2.65–2.75 Å
Volume 165.4 Å³ per formula unit, formation energy 0.967 eV/atom